## Relaxed crystal structures (computed, machine-learned potential, ±0.7 kcal/mol per atom)

MnOF
Space group P-1 (No. 2), 24 atoms in the conventional cell
Cell: a = 4.583 Å, b = 5.592 Å, c = 10.134 Å, α = 95.10 °, β = 91.94 °, γ = 94.13 °
Mn ×1 at 0.5000 0.5000 0.0000; neighbours 4 O at 1.93–2.14 Å, 2 F at 2.05 Å
Mn ×1 at 0.5000 0.0000 0.5000; neighbours 4 O at 1.92 Å, 2 F at 2.21 Å
Mn ×2 at 0.5212 0.2524 0.2616; neighbours 3 O at 1.88–1.96 Å, 3 F at 1.95–2.10 Å
Mn ×2 at 0.0232 0.7459 0.2367; neighbours 3 O at 1.87–1.95 Å, 3 F at 1.98–2.12 Å
Mn ×1 at 0.0000 0.5000 0.5000; neighbours 2 O at 1.86 Å, 4 F at 1.95–2.05 Å
Mn ×1 at 0.0000 0.0000 0.0000; neighbours 2 O at 1.90 Å, 4 F at 1.95–1.97 Å
O ×2 at 0.8046 0.2512 0.9279; neighbours 3 Mn at 1.87–2.14 Å
O ×2 at 0.7032 0.5165 0.1707; neighbours 3 Mn at 1.93–1.96 Å
O ×2 at 0.6930 0.0123 0.6723; neighbours 3 Mn at 1.90–1.95 Å
O ×2 at 0.7096 0.2696 0.4301; neighbours 3 Mn at 1.86–1.93 Å
F ×2 at 0.8147 0.7630 0.4050; neighbours 3 Mn at 1.98–2.21 Å
F ×2 at 0.7974 0.5243 0.6661; neighbours 3 Mn at 1.95–2.10 Å
F ×2 at 0.7782 0.0140 0.1605; neighbours 3 Mn at 1.95–2.12 Å
F ×2 at 0.7166 0.7606 0.9025; neighbours 3 Mn at 1.95–2.05 Å
Volume 32.2 Å³ per formula unit, formation energy -161 kcal/mol

MnPO4F
Space group P-1 (No. 2), 14 atoms in the conventional cell
Cell: a = 4.977 Å, b = 5.027 Å, c = 6.987 Å, α = 107.10 °, β = 109.31 °, γ = 97.14 °
Mn ×1 at 0.0000 0.0000 0.0000; neighbours 4 O at 1.83–1.85 Å, 2 F at 1.87 Å
Mn ×1 at 0.0000 0.0000 0.5000; neighbours 4 O at 1.85 Å, 2 F at 1.87 Å
P ×2 at 0.3233 0.6428 0.7643; neighbours 4 O at 1.53 Å
O ×2 at 0.8936 0.3298 0.1218; neighbours 1 P at 1.54 Å, 1 Mn at 1.85 Å
O ×2 at 0.3639 0.2205 0.0665; neighbours 1 P at 1.53 Å, 1 Mn at 1.83 Å
O ×2 at 0.7480 0.2195 0.4095; neighbours 1 P at 1.53 Å, 1 Mn at 1.85 Å
O ×2 at 0.6913 0.6755 0.3392; neighbours 1 P at 1.53 Å, 1 Mn at 1.86 Å
F ×2 at 0.1223 0.9511 0.2681; neighbours 2 Mn at 1.87 Å
Volume 76.4 Å³ per formula unit, formation energy -354 kcal/mol

MnPO4F
Space group P2_1/c (No. 14), 56 atoms in the conventional cell
Cell: a = 12.358 Å, b = 4.775 Å, c = 12.165 Å, β = 119.13 °
Mn ×4 at 0.5694 0.2570 0.1903; neighbours 4 O at 1.80–1.86 Å, 2 F at 1.88–1.92 Å
Mn ×4 at 0.0649 0.2197 0.8783; neighbours 4 O at 1.81–1.87 Å, 2 F at 1.88–1.90 Å
P ×4 at 0.8430 0.2130 0.4303; neighbours 4 O at 1.51–1.55 Å
P ×4 at 0.3413 0.2450 0.9114; neighbours 4 O at 1.52–1.55 Å
O ×4 at 0.8892 0.9117 0.4769; neighbours 1 P at 1.55 Å, 1 Mn at 1.81 Å
O ×4 at 0.6345 0.5883 0.1825; neighbours 1 P at 1.54 Å, 1 Mn at 1.80 Å
O ×4 at 0.7054 0.1766 0.3424; neighbours 1 P at 1.51 Å, 1 Mn at 1.84 Å
O ×4 at 0.3676 0.9333 0.8982; neighbours 1 P at 1.55 Å, 1 Mn at 1.85 Å
O ×4 at 0.4209 0.3405 0.0469; neighbours 1 P at 1.52 Å, 1 Mn at 1.86 Å
O ×4 at 0.2062 0.3040 0.8703; neighbours 1 P at 1.52 Å, 1 Mn at 1.84 Å
O ×4 at 0.0906 0.6584 0.6354; neighbours 1 P at 1.53 Å, 1 Mn at 1.87 Å
O ×4 at 0.1371 0.8938 0.9572; neighbours 1 P at 1.53 Å, 1 Mn at 1.82 Å
F ×4 at 0.4917 0.9391 0.2105; neighbours 2 Mn at 1.88–1.92 Å
F ×4 at 0.0074 0.0395 0.7202; neighbours 2 Mn at 1.88–1.90 Å
Volume 78.4 Å³ per formula unit, formation energy -355 kcal/mol

* * *

### Mn2PO4F
Space group C2/c (No. 15), 64 atoms in the conventional cell
Cell: a = 13.375 Å, b = 6.491 Å, c = 10.061 Å, β = 120.11 °
Mn ×8 at 0.9442 0.2659 0.5042; neighbours 2 F at 2.11–2.51 Å, 4 O at 2.11–2.19 Å
Mn ×8 at 0.1550 0.8963 0.8507; neighbours 4 O at 2.12–2.19 Å, 2 F at 2.13–2.34 Å
P ×8 at 0.8244 0.4066 0.6935; neighbours 4 O at 1.53 Å
O ×8 at 0.1938 0.5828 0.9182; neighbours 1 P at 1.54 Å, 2 Mn at 2.13–2.19 Å
O ×8 at 0.2896 0.6445 0.3117; neighbours 1 P at 1.53 Å, 2 Mn at 2.12–2.15 Å
O ×8 at 0.0836 0.5352 0.1420; neighbours 1 P at 1.53 Å, 2 Mn at 2.11–2.19 Å
O ×8 at 0.1323 0.7818 0.3560; neighbours 1 P at 1.54 Å, 2 Mn at 2.12–2.14 Å
F ×8 at 0.9866 0.0946 0.1088; neighbours 4 Mn at 2.11–2.51 Å
Volume 94.4 Å³ per formula unit, formation energy -485 kcal/mol

### MnVP2O8F2
Space group P-1 (No. 2), 14 atoms in the conventional cell
Cell: a = 4.994 Å, b = 5.061 Å, c = 7.175 Å, α = 109.51 °, β = 105.90 °, γ = 93.39 °
Mn ×1 at 0.5000 0.5000 0.5000; neighbours 4 O at 1.90 Å, 2 F at 2.16 Å
V ×1 at 0.0000 0.0000 0.0000; neighbours 4 O at 1.81–1.84 Å, 2 F at 1.82 Å
P ×2 at 0.4252 0.1282 0.7537; neighbours 4 O at 1.51–1.56 Å
O ×2 at 0.2646 0.1414 0.9134; neighbours 1 P at 1.56 Å, 1 V at 1.81 Å
O ×2 at 0.3441 0.8360 0.5854; neighbours 1 P at 1.51 Å, 1 Mn at 1.90 Å
O ×2 at 0.3528 0.3642 0.6744; neighbours 1 P at 1.51 Å, 1 Mn at 1.90 Å
O ×2 at 0.2562 0.8120 0.1224; neighbours 1 P at 1.55 Å, 1 V at 1.84 Å
F ×2 at 0.1168 0.3074 0.2429; neighbours 1 V at 1.82 Å, 1 Mn at 2.16 Å
Volume 162.1 Å³ per formula unit, formation energy -774 kcal/mol

### Rb2MnOF5
Space group Cmmm (No. 65), 18 atoms in the conventional cell
Cell: a = 8.021 Å, b = 9.176 Å, c = 4.094 Å
Rb ×4 at 0.2500 0.2500 0.0000; neighbours 10 F at 2.90–3.08 Å, 2 O at 3.05 Å
Mn ×2 at 0.5000 0.0000 0.5000; neighbours 6 F at 1.86–2.05 Å
O ×2 at 0.0000 0.0000 0.0000; neighbours 4 Rb at 3.05 Å
F ×2 at 0.0000 0.5000 0.0000; neighbours 2 Mn at 2.05 Å, 4 Rb at 3.05 Å
F ×4 at 0.2682 0.0000 0.5000; neighbours 1 Mn at 1.86 Å, 4 Rb at 3.08 Å
F ×4 at 0.0000 0.7030 0.5000; neighbours 1 Mn at 1.86 Å, 4 Rb at 2.90 Å
Volume 150.7 Å³ per formula unit, formation energy -489 kcal/mol

### MnSiO6F6
Space group P1 (No. 1), 42 atoms in the conventional cell
Cell: a = 8.037 Å, b = 8.475 Å, c = 8.556 Å, α = 118.63 °, β = 90.73 °, γ = 90.57 °
Mn ×1 at 0.5922 0.0102 0.9586; neighbours 5 O at 1.57–2.07 Å
Mn ×1 at 0.0719 0.3385 0.6737; neighbours 6 O at 1.60–2.11 Å
Mn ×1 at 0.8627 0.6599 0.3340; neighbours 6 O at 1.61–2.12 Å
Si ×1 at 0.5876 0.3223 0.6554; neighbours 6 F at 1.64–1.76 Å
Si ×1 at 0.3533 0.6578 0.3332; neighbours 6 F at 1.64–1.78 Å
Si ×1 at 0.0808 0.0037 0.0168; neighbours 6 F at 1.63–1.77 Å
O ×1 at 0.9966 0.2767 0.8101; neighbours 1 Mn at 1.61 Å
O ×1 at 0.9333 0.6132 0.1421; neighbours 1 Mn at 1.61 Å
O ×1 at 0.9921 0.2070 0.4799; neighbours 1 Mn at 1.61 Å
O ×1 at 0.9415 0.8510 0.4766; neighbours 1 Mn at 1.61 Å
O ×1 at 0.0070 0.5371 0.7332; neighbours 1 Mn at 1.60 Å
O ×1 at 0.9356 0.5127 0.3826; neighbours 1 Mn at 1.61 Å
O ×1 at 0.2559 0.4732 0.8694; neighbours 1 Mn at 2.09 Å
O ×1 at 0.6883 0.4598 0.1749; neighbours 1 Mn at 2.09 Å
O ×1 at 0.2331 0.1265 0.6155; neighbours 1 Mn at 2.09 Å
O ×1 at 0.6977 0.8257 0.2861; neighbours 1 Mn at 2.12 Å
O ×1 at 0.2469 0.3946 0.5250; neighbours 1 Mn at 2.11 Å
O ×1 at 0.6955 0.7011 0.5349; neighbours 1 Mn at 2.09 Å
O ×1 at 0.3955 0.9000 0.7963; neighbours 1 Mn at 1.99 Å
O ×1 at 0.6289 0.1293 0.1685; neighbours 1 Mn at 1.60 Å
O ×1 at 0.4363 0.2256 0.0243; neighbours 1 Mn at 2.07 Å
O ×1 at 0.6236 0.8052 0.9092; neighbours 1 Mn at 1.60 Å
O ×1 at 0.3719 0.9443 0.2199
O ×1 at 0.7115 0.0659 0.8484; neighbours 1 Mn at 1.57 Å
F ×1 at 0.2061 0.0941 0.9099; neighbours 1 Si at 1.77 Å
F ×1 at 0.9805 0.9118 0.1184; neighbours 1 Si at 1.63 Å
F ×1 at 0.2130 0.1212 0.2016; neighbours 1 Si at 1.75 Å
F ×1 at 0.9794 0.8881 0.8278; neighbours 1 Si at 1.63 Å
F ×1 at 0.2333 0.8360 0.9515; neighbours 1 Si at 1.77 Å
F ×1 at 0.9627 0.1797 0.0882; neighbours 1 Si at 1.63 Å
F ×1 at 0.2347 0.6834 0.4981; neighbours 1 Si at 1.64 Å
F ×1 at 0.6951 0.3935 0.5387; neighbours 1 Si at 1.64 Å
F ×1 at 0.2284 0.5038 0.1842; neighbours 1 Si at 1.64 Å
F ×1 at 0.6997 0.4390 0.8386; neighbours 1 Si at 1.65 Å
F ×1 at 0.2350 0.8246 0.3152; neighbours 1 Si at 1.78 Å
F ×1 at 0.6989 0.1398 0.5909; neighbours 1 Si at 1.65 Å
F ×1 at 0.4819 0.8285 0.4770; neighbours 1 Si at 1.70 Å
F ×1 at 0.4494 0.2025 0.4799; neighbours 1 Si at 1.73 Å
F ×1 at 0.4760 0.5087 0.3522; neighbours 1 Si at 1.68 Å
F ×1 at 0.4534 0.5014 0.7161; neighbours 1 Si at 1.74 Å
F ×1 at 0.4752 0.6484 0.1667; neighbours 1 Si at 1.71 Å
F ×1 at 0.4577 0.2540 0.7763; neighbours 1 Si at 1.76 Å
Volume 170.5 Å³ per formula unit, formation energy -300 kcal/mol

### Mn3SiO4F2
Space group Pnma (No. 62), 40 atoms in the conventional cell
Cell: a = 10.750 Å, b = 9.150 Å, c = 4.843 Å
Mn ×4 at 0.0888 0.7500 0.9954; neighbours 4 O at 2.10–2.35 Å, 2 F at 2.11 Å
Mn ×8 at 0.6368 0.4301 0.9872; neighbours 4 O at 2.08–2.27 Å, 2 F at 2.11–2.15 Å
Si ×4 at 0.7214 0.2500 0.4229; neighbours 4 O at 1.61–1.64 Å
O ×4 at 0.2764 0.7500 0.2439; neighbours 1 Si at 1.61 Å, 3 Mn at 2.20–2.35 Å
O ×4 at 0.0821 0.2500 0.2142; neighbours 1 Si at 1.64 Å, 3 Mn at 2.10–2.27 Å
O ×8 at 0.2908 0.1094 0.2210; neighbours 1 Si at 1.64 Å, 3 Mn at 2.08–2.26 Å
F ×8 at 0.4678 0.4168 0.7685; neighbours 3 Mn at 2.11–2.15 Å
Volume 119.1 Å³ per formula unit, formation energy -632 kcal/mol

### SrMnOF5
Space group P2_1/m (No. 11), 16 atoms in the conventional cell
Cell: a = 5.415 Å, b = 7.709 Å, c = 5.755 Å, β = 109.65 °
Sr ×2 at 0.4342 0.2500 0.6256; neighbours 7 F at 2.42–2.63 Å, 2 O at 2.87–2.89 Å
Mn ×2 at 0.0000 0.0000 0.0000; neighbours 6 F at 1.83–2.08 Å
O ×2 at 0.8673 0.2500 0.4440; neighbours 2 Sr at 2.87–2.89 Å
F ×2 at 0.8493 0.2500 0.9754; neighbours 2 Mn at 2.08 Å, 1 Sr at 2.46 Å
F ×4 at 0.1912 0.0587 0.8034; neighbours 1 Mn at 1.83 Å, 1 Sr at 2.42 Å
F ×4 at 0.2941 0.0392 0.2845; neighbours 1 Mn at 1.89 Å, 2 Sr at 2.46–2.63 Å
Volume 113.1 Å³ per formula unit, formation energy -493 kcal/mol